Crystal structure (calculated, from a machine-learned potential, ±3 kJ/mol per atom)

### Rb2VCl6
Space group Fm-3m (No. 225), 36 atoms in the conventional cell
Cell: a = 9.760 Å
Rb ×8 at 0.2500 0.2500 0.7500; neighbours 12 Cl at 3.45 Å
V ×4 at 0.0000 0.5000 0.0000; neighbours 6 Cl at 2.31 Å
Cl ×24 at 0.7363 0.5000 0.5000; neighbours 1 V at 2.31 Å, 4 Rb at 3.45 Å
Volume 232.5 Å³ per formula unit, formation energy -1565 kJ/mol
Same arrangement of atoms: Rb2SnF6, Rb2TiCl6, Rb2TcCl6, Cs2TeI6

* * *

Crystal structures

### Rb2WCl6
Space group Fm-3m (No. 225), 36 atoms in the conventional cell
Cell: a = 9.878 Å
Rb ×8 at 0.7500 0.2500 0.2500; neighbours 12 Cl at 3.49 Å
W ×4 at 0.0000 0.0000 0.5000; neighbours 6 Cl at 2.38 Å
Cl ×24 at 0.0000 0.5000 0.2407; neighbours 1 W at 2.38 Å, 4 Rb at 3.49 Å
Volume 241.0 Å³ per formula unit, formation energy -1418 kJ/mol
Same arrangement of atoms: Cs2PtI6, Rb2SnI6, Rb2SbBr6, Rb2TeBr6

---

### RbWCl6
Space group C2/c (No. 15), 32 atoms in the conventional cell
Cell: a = 11.647 Å, b = 6.124 Å, c = 11.828 Å, β = 101.49 °
Rb ×4 at 0.5000 0.4062 0.7500; neighbours 12 Cl at 3.43–3.58 Å
W ×4 at 0.7500 0.2500 0.5000; neighbours 6 Cl at 2.32–2.33 Å
Cl ×8 at 0.9213 0.3993 0.6045; neighbours 1 W at 2.32 Å, 2 Rb at 3.51–3.58 Å
Cl ×8 at 0.7122 0.0900 0.6677; neighbours 1 W at 2.33 Å, 2 Rb at 3.43–3.49 Å
Cl ×8 at 0.6473 0.4385 0.0344; neighbours 1 W at 2.33 Å, 2 Rb at 3.46 Å
Volume 206.7 Å³ per formula unit, formation energy -1022 kJ/mol

---

### RbW3Cl9
Space group P-3 (No. 147), 26 atoms in the conventional cell
Cell: a = 9.166 Å, c = 8.445 Å
Rb ×2 at 0.6667 0.3333 0.4381; neighbours 12 Cl at 3.30–4.21 Å
W ×6 at 0.8294 0.8097 0.8616; neighbours 5 Cl at 2.39–2.46 Å, 4 W at 2.87 Å
Cl ×6 at 0.0412 0.6215 0.3059; neighbours 1 W at 2.46 Å, 2 Rb at 3.30 Å
Cl ×6 at 0.7543 0.1742 0.9992; neighbours 2 W at 2.39 Å, 1 Rb at 4.21 Å
Cl ×6 at 0.1980 0.2208 0.6763; neighbours 2 W at 2.39 Å, 1 Rb at 3.76 Å
Volume 307.2 Å³ per formula unit, formation energy -1429 kJ/mol
Same arrangement of atoms: CsW3Cl9

---

### Rb2ZnCl3
Space group Pc (No. 7), 24 atoms in the conventional cell
Cell: a = 6.498 Å, b = 10.252 Å, c = 11.868 Å, β = 98.36 °
Rb ×2 at 0.1770 0.4152 0.6377; neighbours 6 Cl at 3.31–3.44 Å
Rb ×2 at 0.1659 0.0667 0.8641; neighbours 7 Cl at 3.26–3.61 Å
Rb ×2 at 0.6653 0.6221 0.4270; neighbours 6 Cl at 3.22–3.29 Å
Rb ×2 at 0.7431 0.7622 0.8134; neighbours 5 Cl at 3.13–3.50 Å
Zn ×2 at 0.1634 0.7741 0.6577
Zn ×2 at 0.6380 0.9164 0.1012; neighbours 4 Cl at 2.26–2.29 Å
Cl ×2 at 0.4196 0.7895 0.9829; neighbours 1 Zn at 2.26 Å, 3 Rb at 3.13–3.48 Å
Cl ×2 at 0.5440 0.1295 0.0696; neighbours 1 Zn at 2.29 Å, 3 Rb at 3.19–3.26 Å
Cl ×2 at 0.6798 0.5019 0.1770; neighbours 5 Rb at 3.15–3.44 Å
Cl ×2 at 0.6413 0.9028 0.2922; neighbours 1 Zn at 2.27 Å, 4 Rb at 3.29–3.50 Å
Cl ×2 at 0.1624 0.3800 0.9141; neighbours 5 Rb at 3.25–3.37 Å
Cl ×2 at 0.9686 0.1153 0.5671; neighbours 1 Zn at 2.27 Å, 4 Rb at 3.39–3.61 Å
Volume 195.6 Å³ per formula unit, formation energy -1014 kJ/mol

---

### ReCl5
Space group P2_1/c (No. 14), 48 atoms in the conventional cell
Cell: a = 9.125 Å, b = 11.366 Å, c = 11.883 Å, β = 108.59 °
Re ×4 at 0.8813 0.6299 0.6849; neighbours 6 Cl at 2.22–2.49 Å
Re ×4 at 0.3136 0.6212 0.7910; neighbours 6 Cl at 2.22–2.50 Å
Cl ×4 at 0.2932 0.7440 0.6378; neighbours 1 Re at 2.25 Å
Cl ×4 at 0.0901 0.2392 0.9650; neighbours 1 Re at 2.25 Å
Cl ×4 at 0.0952 0.9903 0.1575; neighbours 2 Re at 2.47–2.49 Å
Cl ×4 at 0.2838 0.9866 0.4417; neighbours 1 Re at 2.26 Å
Cl ×4 at 0.2956 0.4887 0.4395; neighbours 1 Re at 2.26 Å
Cl ×4 at 0.5169 0.4990 0.2471; neighbours 1 Re at 2.22 Å
Cl ×4 at 0.0961 0.4887 0.1582; neighbours 1 Re at 2.26 Å
Cl ×4 at 0.0991 0.7576 0.3182; neighbours 2 Re at 2.47–2.50 Å
Cl ×4 at 0.4923 0.7627 0.4182; neighbours 1 Re at 2.26 Å
Cl ×4 at 0.2914 0.2513 0.2785; neighbours 1 Re at 2.22 Å
Volume 146.0 Å³ per formula unit, formation energy -376 kJ/mol

---

### ReCl4
Space group P2/c (No. 13), 20 atoms in the conventional cell
Cell: a = 6.341 Å, b = 6.190 Å, c = 12.012 Å, β = 93.17 °
Re ×4 at 0.3137 0.2646 0.1863; neighbours 6 Cl at 2.26–2.43 Å, 1 Re at 2.74 Å
Cl ×2 at 0.0000 0.0867 0.2500; neighbours 2 Re at 2.43 Å
Cl ×2 at 0.5000 0.9433 0.2500; neighbours 2 Re at 2.42 Å
Cl ×4 at 0.2486 0.8920 0.5178; neighbours 1 Re at 2.26 Å
Cl ×4 at 0.3680 0.5899 0.8728; neighbours 2 Re at 2.36–2.42 Å
Cl ×4 at 0.1380 0.4311 0.6331; neighbours 1 Re at 2.26 Å
Volume 117.7 Å³ per formula unit, formation energy -341 kJ/mol

---

### Re2SCl12
Space group P2_1/m (No. 11), 30 atoms in the conventional cell
Cell: a = 8.213 Å, b = 10.426 Å, c = 8.637 Å, β = 91.96 °
Re ×2 at 0.1372 0.2500 0.8761; neighbours 6 Cl at 2.31–2.40 Å, 1 Re at 2.76 Å
Re ×2 at 0.6316 0.7500 0.8839; neighbours 6 Cl at 2.28–2.43 Å, 1 Re at 2.76 Å
S ×2 at 0.8225 0.2500 0.5603; neighbours 3 Cl at 1.98 Å
Cl ×4 at 0.6091 0.9075 0.6997; neighbours 1 Re at 2.29 Å
Cl ×4 at 0.1718 0.6011 0.5834; neighbours 1 S at 1.99 Å
Cl ×2 at 0.6420 0.2500 0.0775; neighbours 1 Re at 2.28 Å
Cl ×4 at 0.9448 0.0917 0.8304; neighbours 1 Re at 2.31 Å
Cl ×4 at 0.3381 0.4140 0.9188; neighbours 2 Re at 2.40–2.42 Å
Cl ×2 at 0.5929 0.2500 0.6225; neighbours 1 S at 1.98 Å
Cl ×2 at 0.1983 0.2500 0.6149; neighbours 1 Re at 2.33 Å
Cl ×2 at 0.0754 0.2500 0.1446; neighbours 2 Re at 2.39–2.43 Å
Volume 369.6 Å³ per formula unit, formation energy -855 kJ/mol

---

### Re3S4Cl
Space group P2_1/c (No. 14), 32 atoms in the conventional cell
Cell: a = 6.358 Å, b = 11.299 Å, c = 10.737 Å, β = 115.27 °
Re ×4 at 0.6875 0.9780 0.4343; neighbours 5 S at 2.37–2.52 Å, 4 Re at 2.58 Å
Re ×4 at 0.9694 0.3517 0.0616; neighbours 4 S at 2.38–2.41 Å, 1 Cl at 2.47 Å, 4 Re at 2.58–2.62 Å
Re ×4 at 0.9599 0.0663 0.3351; neighbours 4 S at 2.38–2.40 Å, 1 Cl at 2.45 Å, 4 Re at 2.58–2.62 Å
S ×4 at 0.3565 0.8261 0.6581; neighbours 3 Re at 2.38–2.40 Å
S ×4 at 0.3006 0.4056 0.2702; neighbours 3 Re at 2.37–2.41 Å
S ×4 at 0.2643 0.5603 0.8366; neighbours 4 Re at 2.40–2.52 Å
S ×4 at 0.7727 0.7165 0.0305; neighbours 3 Re at 2.38–2.40 Å
Cl ×4 at 0.0976 0.8547 0.8893; neighbours 2 Re at 2.45–2.47 Å
Volume 174.4 Å³ per formula unit, formation energy -490 kJ/mol